## XLu3S6 in P2_1/m (No. 11): X = La, Ce, Pr, Nd and Gd (calculated, from a machine-learned potential, ±3 kJ/mol per atom)

| compound | a (Å) | b (Å) | c (Å) | β (°) | volume per formula unit (Å³) | energy of formation (kJ/mol) |
| --- | --- | --- | --- | --- | --- | --- |
| LaLu3S6 | 10.902 | 3.928 | 11.160 | 109.0 | 226.0 | -2329 |
| CeLu3S6 | 10.872 | 3.908 | 11.133 | 108.9 | 223.7 | -2320 |
| PrLu3S6 | 10.857 | 3.900 | 11.112 | 108.9 | 222.5 | -2307 |
| NdLu3S6 | 10.845 | 3.892 | 11.101 | 108.9 | 221.6 | -2305 |
| GdLu3S6 | 10.811 | 3.865 | 11.069 | 108.9 | 218.7 | -2289 |